## Relaxed crystal structures (computed, ±0.7 kcal/mol per atom)

FeTe3BrO7
Space group P2_1/c (No. 14), 48 atoms in the conventional cell
Cell: a = 10.952 Å, b = 7.342 Å, c = 10.844 Å, β = 109.60 °
Fe ×4; neighbours 5 O at 1.85–2.02 Å
Te ×4; neighbours 4 O at 1.89–2.11 Å
Te ×4; neighbours 4 O at 1.87–2.40 Å
Te ×4; neighbours 3 O at 1.87–1.92 Å
Br ×4
O ×4; neighbours 1 Te at 1.89 Å, 2 Fe at 1.98–2.02 Å
O ×4; neighbours 2 Te at 1.89–2.40 Å, 1 Fe at 2.00 Å
O ×4; neighbours 2 Te at 1.88–2.11 Å
O ×4; neighbours 1 Te at 1.87 Å, 1 Fe at 1.88 Å
O ×4; neighbours 1 Fe at 1.85 Å, 1 Te at 1.87 Å
O ×4; neighbours 2 Te at 1.92–1.95 Å
O ×4; neighbours 2 Te at 1.89–2.06 Å
Volume 205.4 Å³ per formula unit, formation energy -327 kcal/mol

FeTe2BrO5
Space group P2_1/c (No. 14), 72 atoms in the conventional cell
Cell: a = 13.317 Å, b = 6.575 Å, c = 14.191 Å, β = 108.01 °
Fe ×4; neighbours 6 O at 1.91–2.36 Å
Fe ×4; neighbours 6 O at 1.91–2.10 Å
Te ×4; neighbours 4 O at 1.89–2.45 Å
Te ×4; neighbours 2 O at 1.85–1.88 Å, 1 Br at 2.52 Å
Te ×4; neighbours 3 O at 1.85–1.95 Å
Te ×4; neighbours 3 O at 1.87–1.95 Å, 1 Br at 3.08 Å
Br ×4; neighbours 1 Te at 3.08 Å
Br ×4; neighbours 1 Te at 2.52 Å
O ×4; neighbours 1 Te at 1.85 Å
O ×4; neighbours 1 Te at 1.85 Å, 1 Fe at 1.91 Å
O ×4; neighbours 1 Te at 1.89 Å, 2 Fe at 1.98–2.08 Å
O ×4; neighbours 2 Te at 1.93–1.95 Å
O ×4; neighbours 1 Te at 1.89 Å, 1 Fe at 2.01 Å
O ×4; neighbours 2 Te at 1.87–2.45 Å, 1 Fe at 1.93 Å
O ×4; neighbours 1 Te at 1.92 Å, 2 Fe at 2.02–2.04 Å
O ×4; neighbours 1 Te at 1.95 Å, 3 Fe at 2.02–2.36 Å
O ×4; neighbours 1 Te at 1.87 Å, 1 Fe at 1.91 Å
O ×4; neighbours 1 Te at 1.88 Å, 1 Fe at 1.94 Å
Volume 147.7 Å³ per formula unit, formation energy -249 kcal/mol

Sc4FeBr5
Space group P4_2/nnm (No. 134), 80 atoms in the conventional cell
Cell: a = 10.935 Å, c = 15.954 Å
Sc ×8; neighbours 3 Br at 2.78–2.90 Å
Sc ×16; neighbours 5 Br at 2.72–3.09 Å
Sc ×8; neighbours 5 Br at 2.73–3.05 Å
Fe ×8; neighbours 3 Fe at 3.08 Å
Br ×8; neighbours 4 Sc at 2.83 Å
Br ×8; neighbours 3 Sc at 2.72–3.05 Å
Br ×8; neighbours 3 Sc at 2.73–2.78 Å
Br ×16; neighbours 4 Sc at 2.74–3.09 Å
Volume 238.5 Å³ per formula unit, formation energy -327 kcal/mol
Same arrangement of atoms: Ho4RuBr5, Sc4FeCl5

FeSeBr7
Space group Pc (No. 7), 18 atoms in the conventional cell
Cell: a = 6.495 Å, b = 6.484 Å, c = 14.248 Å, β = 100.94 °
Fe ×2; neighbours 4 Br at 2.34–2.35 Å
Se ×2; neighbours 3 Br at 2.31 Å
Br ×2; neighbours 1 Fe at 2.34 Å
Br ×2; neighbours 1 Se at 2.31 Å
Br ×2; neighbours 1 Se at 2.32 Å
Br ×2; neighbours 1 Fe at 2.34 Å
Br ×2; neighbours 1 Fe at 2.35 Å
Br ×2; neighbours 1 Se at 2.31 Å
Br ×2; neighbours 1 Fe at 2.34 Å
Volume 294.6 Å³ per formula unit, formation energy -74 kcal/mol

Fe4Se3Br
Space group I4mm (No. 107), 16 atoms in the conventional cell
Cell: a = 5.543 Å, c = 11.305 Å
Fe ×8; neighbours 3 Se at 2.45 Å, 2 Fe at 2.54 Å, 1 Br at 2.61 Å
Se ×2; neighbours 4 Fe at 2.47 Å
Se ×4; neighbours 4 Fe at 2.45 Å
Br ×2; neighbours 4 Fe at 2.61 Å
Volume 173.7 Å³ per formula unit, formation energy -43 kcal/mol

TlFeBr3
Space group Pnma (No. 62), 20 atoms in the conventional cell
Cell: a = 9.247 Å, b = 3.946 Å, c = 14.906 Å
Tl ×4; neighbours 8 Br at 3.30–3.46 Å
Fe ×4; neighbours 6 Br at 2.52–2.70 Å
Br ×4; neighbours 2 Fe at 2.64 Å, 3 Tl at 3.38 Å
Br ×4; neighbours 1 Fe at 2.52 Å, 4 Tl at 3.30–3.34 Å
Br ×4; neighbours 3 Fe at 2.63–2.70 Å, 1 Tl at 3.46 Å
Volume 136.0 Å³ per formula unit, formation energy -98 kcal/mol

## Relaxed crystal structure

GaBr2
Space group Pnna (No. 52), 24 atoms in the conventional cell
Cell: a = 7.484 Å, b = 9.850 Å, c = 9.940 Å
Ga ×4 at 0.7500 0.0000 0.6799
Ga ×4 at 0.1570 0.2500 0.7500
Br ×8 at 0.8354 0.1853 0.5490
Br ×8 at 0.5025 0.0453 0.8159
Volume 91.6 Å³ per formula unit, formation energy −62 kcal/mol